Relaxed crystal structures (calculated, ±5 kJ/mol per atom)

Yb3Cu4Sn4
Space group Immm (No. 71), 22 atoms in the conventional cell
Cell: a = 4.454 Å, b = 6.953 Å, c = 14.536 Å
Yb ×4 at 0.5000 0.0000 0.3701
Yb ×2 at 0.0000 0.0000 0.0000
Cu ×8 at 0.0000 0.3140 0.3286
Sn ×4 at 0.0000 0.0000 0.2178
Sn ×4 at 0.5000 0.6999 0.0000
Volume 225.1 Å³ per formula unit, formation energy -511 kJ/mol

ZrCuSn
Space group Pnma (No. 62), 12 atoms in the conventional cell
Cell: a = 6.621 Å, b = 4.332 Å, c = 7.644 Å
Zr ×4 at 0.0006 0.7500 0.7827
Cu ×4 at 0.6940 0.7500 0.0847
Sn ×4 at 0.2752 0.7500 0.0875
Volume 54.8 Å³ per formula unit, formation energy -147 kJ/mol

Zr2CuSn3
Space group C2 (No. 5), 12 atoms in the conventional cell
Cell: a = 4.589 Å, b = 4.279 Å, c = 13.155 Å, β = 100.00 °
Zr ×4 at 0.0817 0.5401 0.6664
Cu ×2 at 0.0000 0.2919 0.0000
Sn ×4 at 0.3312 0.5411 0.1629
Sn ×2 at 0.0000 0.0403 0.5000
Volume 127.2 Å³ per formula unit, formation energy -167 kJ/mol

SrCu5
Space group P6/mmm (No. 191), 6 atoms in the conventional cell
Cell: a = 5.235 Å, c = 4.037 Å
Sr ×1 at 0.0000 0.0000 0.0000
Cu ×3 at 0.0000 0.5000 0.5000
Cu ×2 at 0.3333 0.6667 0.0000
Volume 95.8 Å³ per formula unit, formation energy -26 kJ/mol

Sr3Cu
Space group Pm-3m (No. 221), 4 atoms in the conventional cell
Cell: a = 5.406 Å
Sr ×3 at 0.0000 0.0000 0.5000
Cu ×1 at 0.5000 0.5000 0.5000
Volume 158.0 Å³ per formula unit, formation energy 110 kJ/mol

Ta3Cu
Space group I4/mmm (No. 139), 8 atoms in the conventional cell
Cell: a = 3.991 Å, c = 8.352 Å
Ta ×4 at 0.5000 0.0000 0.7500
Ta ×2 at 0.5000 0.5000 0.0000
Cu ×2 at 0.0000 0.0000 0.0000
Volume 66.5 Å³ per formula unit, formation energy 67 kJ/mol


Relaxed crystal structure (±0.03 eV/atom)

TaCu3Te4
Space group P-43m (No. 215), 8 atoms in the conventional cell
Cell: a = 5.900 Å
Ta ×1 at 0.5000 0.5000 0.5000; neighbours 4 Te at 2.65 Å, 6 Cu at 2.95 Å
Cu ×3 at 0.5000 0.0000 0.5000; neighbours 4 Te at 2.59 Å, 2 Ta at 2.95 Å
Te ×4 at 0.7592 0.2408 0.2408; neighbours 3 Cu at 2.59 Å, 1 Ta at 2.65 Å
Volume 205.4 Å³ per formula unit, formation energy -0.350 eV/atom
Same arrangement of atoms: VCu3Te4, Cu3NbS4, Cu3TaS4